# Relaxed crystal structures (calculated, ±0.05 eV/atom)

K5NaV2Mo6O30
Space group C2/m (No. 12), 88 atoms in the conventional cell
Cell: a = 13.817 Å, b = 12.507 Å, c = 9.014 Å, β = 125.93 °
K ×2 at 0.0000 0.5000 0.0000
K ×8 at 0.1965 0.8022 0.7422
Na ×2 at 0.5000 0.5000 0.5000
V ×4 at 0.3733 0.5000 0.0005
Mo ×8 at 0.9318 0.1748 0.7759
Mo ×4 at 0.2210 0.5000 0.5416
O ×8 at 0.9205 0.3089 0.8034
O ×8 at 0.9652 0.1635 0.6196
O ×8 at 0.2648 0.6455 0.6221
O ×8 at 0.9072 0.1497 0.0021
O ×4 at 0.4352 0.5000 0.8154
O ×4 at 0.0697 0.5000 0.4010
O ×4 at 0.2661 0.5000 0.3979
O ×4 at 0.2354 0.5000 0.7985
O ×4 at 0.3501 0.5000 0.1588
O ×8 at 0.1221 0.6224 0.8645
Volume 630.6 Å³ per formula unit, formation energy -1.761 eV/atom

Pr4InSbS9
Space group P4_32_12 (No. 96), 120 atoms in the conventional cell
Cell: a = 10.063 Å, c = 27.790 Å
Pr ×8 at 0.9403 0.2759 0.1620
Pr ×8 at 0.9889 0.3505 0.3030
Pr ×8 at 0.2669 0.4981 0.1998
Pr ×8 at 0.9430 0.7280 0.1576
In ×8 at 0.7030 0.4870 0.0465
Sb ×8 at 0.1411 0.9916 0.0558
S ×8 at 0.1778 0.9904 0.9620
S ×8 at 0.9798 0.8117 0.0503
S ×8 at 0.0104 0.0051 0.1480
S ×8 at 0.8968 0.4963 0.0992
S ×4 at 0.6951 0.6951 0.0000
S ×8 at 0.7920 0.8031 0.2445
S ×8 at 0.9952 0.5023 0.2186
S ×8 at 0.7014 0.8246 0.1232
S ×8 at 0.7014 0.1902 0.1219
S ×4 at 0.8175 0.1825 0.2500
Volume 351.8 Å³ per formula unit, formation energy -1.805 eV/atom

ScAu3
Space group Fm-3m (No. 225), 16 atoms in the conventional cell
Cell: a = 6.540 Å
Sc ×4 at 0.5000 0.0000 0.5000
Au ×8 at 0.2500 0.7500 0.7500
Au ×4 at 0.0000 0.0000 0.5000
Volume 69.9 Å³ per formula unit, formation energy -0.563 eV/atom

Mg3Si4
Space group P1 (No. 1), 14 atoms in the conventional cell
Cell: a = 5.573 Å, b = 7.101 Å, c = 7.522 Å, α = 105.11 °, β = 101.58 °, γ = 107.71 °
Mg ×1 at 0.9363 0.5585 0.5541
Mg ×1 at 0.4552 0.7290 0.3776
Mg ×1 at 0.3403 0.0236 0.7685
Mg ×1 at 0.7287 0.8059 0.9054
Mg ×1 at 0.0093 0.0620 0.4016
Mg ×1 at 0.0065 0.3056 0.1235
Si ×1 at 0.2680 0.4219 0.8425
Si ×1 at 0.1865 0.7372 0.9685
Si ×1 at 0.9297 0.6689 0.2155
Si ×1 at 0.5179 0.3855 0.1192
Si ×1 at 0.8659 0.1107 0.7283
Si ×1 at 0.5509 0.1655 0.5011
Si ×1 at 0.4051 0.4598 0.5712
Si ×1 at 0.5465 0.0663 0.1698
Volume 130.4 Å³ per formula unit, formation energy 0.096 eV/atom

Tb2Fe4Si9
Space group P-3m1 (No. 164), 15 atoms in the conventional cell
Cell: a = 3.954 Å, c = 15.934 Å
Tb ×2 at 0.3333 0.6667 0.2416
Fe ×2 at 0.3333 0.6667 0.5884
Fe ×2 at 0.6667 0.3333 0.1018
Si ×2 at 0.3333 0.6667 0.4325
Si ×2 at 0.6667 0.3333 0.9567
Si ×2 at 0.0000 0.0000 0.6491
Si ×2 at 0.0000 0.0000 0.1263
Si ×1 at 0.0000 0.0000 0.5000
Volume 215.7 Å³ per formula unit, formation energy -0.241 eV/atom

LiMnVF6
Space group P4_2nm (No. 102), 18 atoms in the conventional cell
Cell: a = 4.697 Å, c = 9.349 Å
Li ×2 at 0.5000 0.5000 0.8341
Mn ×2 at 0.5000 0.5000 0.5001
V ×2 at 0.5000 0.5000 0.1665
F ×4 at 0.1890 0.8110 0.5074
F ×4 at 0.1967 0.8033 0.8212
F ×4 at 0.7890 0.2110 0.1691
Volume 103.1 Å³ per formula unit, formation energy -3.131 eV/atom